# Crystal structures (calculated, machine-learned potential, ±0.03 eV/atom)

Y2W2O9
Space group Cmc2_1 (No. 36), 104 atoms in the conventional cell
Cell: a = 15.257 Å, b = 11.583 Å, c = 7.106 Å
Y ×8 at 0.3587 0.7303 0.5108; neighbours 9 O at 2.06–2.90 Å
Y ×8 at 0.7725 0.5005 0.7515; neighbours 10 O at 2.19–3.14 Å
W ×4 at 0.5000 0.0479 0.9767; neighbours 5 O at 1.78–1.94 Å
W ×8 at 0.3759 0.7313 0.0039; neighbours 6 O at 1.81–2.07 Å
W ×4 at 0.5000 0.4982 0.7655; neighbours 6 O at 1.81–2.03 Å
O ×8 at 0.6477 0.8213 0.8005; neighbours 1 W at 1.82 Å, 2 Y at 2.32–2.43 Å
O ×8 at 0.3516 0.8180 0.2086; neighbours 1 W at 1.81 Å, 2 Y at 2.38–2.44 Å
O ×4 at 0.5000 0.7978 0.4820; neighbours 1 W at 1.79 Å, 2 Y at 2.30 Å
O ×4 at 0.5000 0.7724 0.0019; neighbours 2 W at 1.95 Å
O ×8 at 0.2663 0.6567 0.0011; neighbours 1 W at 1.88 Å, 3 Y at 2.31–2.61 Å
O ×8 at 0.4125 0.6113 0.8034; neighbours 2 W at 1.89–2.07 Å, 2 Y at 2.63–3.12 Å
O ×8 at 0.5865 0.6066 0.1830; neighbours 2 W at 1.89–2.01 Å, 2 Y at 2.86–3.14 Å
O ×8 at 0.7127 0.5795 0.5001; neighbours 3 Y at 2.06–2.20 Å
O ×4 at 0.5000 0.5632 0.5002; neighbours 2 W at 1.81–2.03 Å, 2 Y at 2.90 Å
O ×8 at 0.1196 0.5307 0.0064; neighbours 1 W at 1.85 Å, 3 Y at 2.42–2.79 Å
O ×4 at 0.5000 0.9943 0.2358; neighbours 2 W at 1.78–1.94 Å
Volume 157.0 Å³ per formula unit, formation energy -2.930 eV/atom

Y6WO12
Space group R-3 (No. 148), 57 atoms in the conventional cell
Cell: a = 9.721 Å, c = 9.287 Å
Y ×18 at 0.7875 0.0422 0.3558; neighbours 7 O at 2.18–2.66 Å
W ×3 at 0.0000 0.0000 0.0000; neighbours 6 O at 1.93 Å
O ×18 at 0.0318 0.2237 0.4004; neighbours 4 Y at 2.18–2.28 Å
O ×18 at 0.4778 0.6277 0.5546; neighbours 1 W at 1.93 Å, 3 Y at 2.36–2.66 Å
Volume 253.3 Å³ per formula unit, formation energy -3.698 eV/atom
Same arrangement of atoms: In6WO12, Sc6ReO12, Lu6WO12, Ho6ReO12

YW2O9
Space group P2_1/m (No. 11), 24 atoms in the conventional cell
Cell: a = 6.041 Å, b = 8.516 Å, c = 6.521 Å, β = 101.52 °
Y ×2 at 0.8029 0.7500 0.2486; neighbours 7 O at 2.27–2.40 Å
W ×4 at 0.6900 0.5532 0.6950; neighbours 6 O at 1.75–2.23 Å
O ×2 at 0.5560 0.2500 0.3245; neighbours 1 O at 1.33 Å, 2 W at 2.23 Å
O ×2 at 0.8253 0.7500 0.6205; neighbours 2 W at 1.97 Å, 1 Y at 2.40 Å
O ×4 at 0.7348 0.5857 0.9650; neighbours 1 W at 1.75 Å, 1 Y at 2.29 Å
O ×4 at 0.5678 0.5722 0.3578; neighbours 2 W at 1.86–2.18 Å, 1 Y at 2.29 Å
O ×4 at 0.9053 0.4212 0.6694; neighbours 1 W at 1.75 Å, 1 Y at 2.27 Å
O ×2 at 0.2922 0.7500 0.7971; neighbours 1 O at 1.33 Å
Volume 164.4 Å³ per formula unit, formation energy -2.276 eV/atom

YWO3
Space group Pm-3m (No. 221), 5 atoms in the conventional cell
Cell: a = 3.935 Å
Y ×1 at 0.0000 0.0000 0.0000; neighbours 12 O at 2.78 Å
W ×1 at 0.5000 0.5000 0.5000; neighbours 6 O at 1.97 Å
O ×3 at 0.5000 0.5000 0.0000; neighbours 2 W at 1.97 Å, 4 Y at 2.78 Å
Volume 60.9 Å³ per formula unit, formation energy -2.175 eV/atom
Same arrangement of atoms: YbPuO3, CaZnO3, AgSrO3, LiTmO3

YWO3
Space group P6_3/mmc (No. 194), 10 atoms in the conventional cell
Cell: a = 3.495 Å, c = 12.438 Å
Y ×2 at 0.0000 0.0000 0.0000; neighbours 8 O at 2.26–3.11 Å
W ×2 at 0.3333 0.6667 0.2500; neighbours 5 O at 2.02–2.08 Å
O ×4 at 0.6667 0.3333 0.9175; neighbours 1 W at 2.08 Å, 3 Y at 2.26 Å
O ×2 at 0.0000 0.0000 0.7500; neighbours 3 W at 2.02 Å, 2 Y at 3.11 Å
Volume 65.8 Å³ per formula unit, formation energy -2.475 eV/atom
Same arrangement of atoms: TmGaO3, LuGaO3, YScO3, YTiO3

Y2W2O9
Space group Pbcn (No. 60), 52 atoms in the conventional cell
Cell: a = 22.810 Å, b = 5.291 Å, c = 5.519 Å
Y ×8 at 0.7983 0.7750 0.9577; neighbours 7 O at 2.18–2.63 Å
W ×8 at 0.9245 0.2566 0.8653; neighbours 6 O at 1.74–2.28 Å
O ×8 at 0.6007 0.0425 0.0145; neighbours 2 W at 1.82–2.28 Å, 1 Y at 2.63 Å
O ×8 at 0.2401 0.5030 0.7979; neighbours 4 Y at 2.18–2.28 Å
O ×8 at 0.0542 0.9323 0.8911; neighbours 2 W at 1.74–2.28 Å
O ×8 at 0.8541 0.1113 0.8044; neighbours 1 W at 1.81 Å, 2 Y at 2.34–2.37 Å
O ×4 at 0.5000 0.8538 0.7500; neighbours 2 W at 1.91 Å
Volume 166.5 Å³ per formula unit, formation energy -2.940 eV/atom

YW2O4
Space group C2 (No. 5), 28 atoms in the conventional cell
Cell: a = 8.299 Å, b = 9.625 Å, c = 5.707 Å, β = 132.24 °
Y ×2 at 0.0000 0.6194 0.0000; neighbours 8 O at 2.24–2.54 Å
Y ×2 at 0.0000 0.3674 0.5000; neighbours 8 O at 2.30–2.52 Å
W ×4 at 0.5216 0.5208 0.2303; neighbours 4 O at 2.02–2.13 Å, 3 W at 2.40–2.82 Å
W ×4 at 0.7119 0.7391 0.2117; neighbours 4 O at 1.97–2.11 Å, 3 W at 2.60–2.82 Å
O ×4 at 0.1573 0.5619 0.4934; neighbours 2 W at 2.02–2.11 Å, 2 Y at 2.24–2.30 Å
O ×4 at 0.7724 0.4319 0.9265; neighbours 2 W at 2.05–2.13 Å, 2 Y at 2.44–2.52 Å
O ×4 at 0.6507 0.3238 0.3757; neighbours 2 W at 1.97–2.06 Å, 2 Y at 2.51–2.54 Å
O ×4 at 0.6792 0.6793 0.8413; neighbours 2 W at 2.03–2.09 Å, 2 Y at 2.24–2.32 Å
Volume 84.4 Å³ per formula unit, formation energy -2.255 eV/atom

Y2WO6
Space group P2_12_12_1 (No. 19), 72 atoms in the conventional cell
Cell: a = 5.215 Å, b = 8.505 Å, c = 20.718 Å
Y ×4 at 0.4941 0.2495 0.8011; neighbours 8 O at 2.22–2.86 Å
Y ×4 at 0.4548 0.4185 0.5651; neighbours 8 O at 2.24–2.64 Å
Y ×4 at 0.9079 0.1034 0.6656; neighbours 7 O at 2.22–2.36 Å
Y ×4 at 0.9548 0.7454 0.5673; neighbours 8 O at 2.21–2.68 Å
W ×4 at 0.9872 0.4772 0.6887; neighbours 6 O at 1.87–2.01 Å
W ×4 at 0.5710 0.5213 0.9427; neighbours 6 O at 1.82–2.14 Å
O ×4 at 0.7893 0.1244 0.8618; neighbours 1 W at 2.01 Å, 3 Y at 2.24–2.64 Å
O ×4 at 0.2958 0.0491 0.1212; neighbours 1 W at 1.87 Å, 3 Y at 2.22–2.83 Å
O ×4 at 0.8203 0.0481 0.9987; neighbours 1 W at 1.88 Å, 3 Y at 2.24–2.68 Å
O ×4 at 0.8236 0.1076 0.1204; neighbours 1 W at 2.14 Å, 3 Y at 2.21–2.36 Å
O ×4 at 0.2949 0.1171 0.0016; neighbours 1 W at 2.02 Å, 3 Y at 2.22–2.54 Å
O ×4 at 0.7392 0.9743 0.7510; neighbours 1 W at 1.90 Å, 3 Y at 2.26–2.86 Å
O ×4 at 0.8250 0.6233 0.7468; neighbours 1 W at 1.93 Å, 2 Y at 2.22–2.29 Å
O ×4 at 0.9008 0.8146 0.0992; neighbours 1 W at 1.87 Å, 2 Y at 2.23 Å
O ×4 at 0.2253 0.8188 0.7778; neighbours 1 W at 1.88 Å, 2 Y at 2.27 Å
O ×4 at 0.8807 0.8249 0.8674; neighbours 1 W at 1.87 Å, 2 Y at 2.29–2.38 Å
O ×4 at 0.7273 0.5566 0.6293; neighbours 1 W at 1.95 Å, 3 Y at 2.27–2.47 Å
O ×4 at 0.7585 0.3213 0.4841; neighbours 1 W at 1.82 Å, 2 Y at 2.45–2.50 Å
Volume 114.9 Å³ per formula unit, formation energy -3.316 eV/atom